Crystal structures (computed, from a machine-learned potential, ±0.7 kcal/mol per atom)

Li3CoBO4
Space group I4_1/a (No. 88), 144 atoms in the conventional cell, origin choice 2
Cell: a = 10.001 Å, c = 12.501 Å
Li ×16 at 0.8441 0.2321 0.6872; neighbours 4 O at 1.87–2.14 Å
Li ×16 at 0.0192 0.3765 0.3327; neighbours 5 O at 1.84–2.22 Å
Li ×16 at 0.0025 0.3983 0.0547; neighbours 4 O at 1.82–2.07 Å
Co ×16 at 0.2719 0.5216 0.4331; neighbours 4 O at 1.98–2.05 Å
B ×16 at 0.0288 0.5557 0.1994; neighbours 4 O at 1.47–1.52 Å
O ×16 at 0.1553 0.6356 0.2067; neighbours 1 B at 1.50 Å, 3 Li at 1.84–2.14 Å, 1 Co at 1.98 Å
O ×16 at 0.0771 0.4150 0.1900; neighbours 1 B at 1.49 Å, 3 Li at 1.82–1.91 Å, 1 Co at 2.05 Å
O ×16 at 0.0462 0.4076 0.9019; neighbours 1 B at 1.52 Å, 4 Li at 1.95–2.22 Å, 1 Co at 1.99 Å
O ×16 at 0.9449 0.5698 0.2954; neighbours 1 B at 1.47 Å, 3 Li at 1.92–2.12 Å, 1 Co at 1.98 Å
Volume 78.2 Å³ per formula unit, formation energy -443 kcal/mol

LiCoBO3
Space group P-1 (No. 2), 12 atoms in the conventional cell
Cell: a = 5.092 Å, b = 5.102 Å, c = 5.782 Å, α = 90.40 °, β = 114.10 °, γ = 119.86 °
Li ×2 at 0.4417 0.3785 0.6788; neighbours 4 O at 1.89–1.99 Å
Co ×2 at 0.1639 0.7542 0.7706; neighbours 5 O at 1.96–2.33 Å
B ×2 at 0.8173 0.0810 0.7397; neighbours 3 O at 1.37–1.39 Å
O ×2 at 0.0467 0.3246 0.6826; neighbours 1 B at 1.38 Å, 1 Li at 1.90 Å, 2 Co at 1.96–2.33 Å
O ×2 at 0.6148 0.1232 0.8208; neighbours 1 B at 1.39 Å, 1 Li at 1.93 Å, 2 Co at 2.01–2.08 Å
O ×2 at 0.7742 0.7940 0.7060; neighbours 1 B at 1.37 Å, 2 Li at 1.89–1.99 Å, 1 Co at 1.98 Å
Volume 57.3 Å³ per formula unit, formation energy -303 kcal/mol


Crystal structures (±1.2 kcal/mol per atom)

LiCoBO3
Space group P2_1/c (No. 14), 24 atoms in the conventional cell
Cell: a = 3.068 Å, b = 9.152 Å, c = 8.261 Å, β = 91.83 °
Li ×4; neighbours 4 O at 1.90–2.06 Å
Co ×4; neighbours 5 O at 1.98–2.23 Å
B ×4; neighbours 3 O at 1.37–1.38 Å
O ×4; neighbours 1 B at 1.37 Å, 2 Li at 1.90–1.92 Å, 1 Co at 1.98 Å
O ×4; neighbours 1 B at 1.37 Å, 1 Li at 1.96 Å, 2 Co at 2.04–2.23 Å
O ×4; neighbours 1 B at 1.38 Å, 2 Co at 2.02–2.05 Å, 1 Li at 2.06 Å
Volume 58.0 Å³ per formula unit, formation energy -297 kcal/mol

LiCo2B2O6
Space group P1 (No. 1), 11 atoms in the conventional cell
Cell: a = 5.080 Å, b = 5.087 Å, c = 5.760 Å, α = 64.08 °, β = 64.98 °, γ = 60.72 °
Li ×1; neighbours 4 O at 1.84–2.04 Å
Co ×1; neighbours 5 O at 1.81–2.10 Å
Co ×1; neighbours 5 O at 1.95–2.19 Å
B ×1; neighbours 3 O at 1.37–1.39 Å
B ×1; neighbours 3 O at 1.35–1.40 Å
O ×1; neighbours 1 B at 1.37 Å, 2 Co at 1.91–2.07 Å
O ×1; neighbours 1 B at 1.37 Å, 2 Co at 1.86–2.19 Å
O ×1; neighbours 1 B at 1.39 Å, 1 Co at 1.81 Å, 1 Li at 2.04 Å
O ×1; neighbours 1 B at 1.35 Å, 1 Li at 1.84 Å, 1 Co at 1.95 Å
O ×1; neighbours 1 B at 1.40 Å, 1 Li at 1.94 Å, 2 Co at 2.02–2.08 Å
O ×1; neighbours 1 B at 1.39 Å, 1 Li at 1.98 Å, 2 Co at 2.00–2.10 Å
Volume 112.5 Å³ per formula unit, formation energy -508 kcal/mol

Li4CoB2O6
Space group Pnnm (No. 58), 26 atoms in the conventional cell
Cell: a = 7.759 Å, b = 9.158 Å, c = 3.230 Å
Li ×4; neighbours 5 O at 1.88–2.26 Å
Li ×4; neighbours 4 O at 1.85–1.97 Å
Co ×2; neighbours 6 O at 2.12–2.36 Å
B ×4; neighbours 3 O at 1.35–1.41 Å
O ×4; neighbours 1 B at 1.41 Å, 2 Li at 1.89–2.26 Å, 2 Co at 2.12 Å
O ×4; neighbours 1 B at 1.38 Å, 3 Li at 1.94–1.97 Å, 1 Co at 2.36 Å
O ×4; neighbours 1 B at 1.35 Å, 4 Li at 1.85–2.06 Å
Volume 114.7 Å³ per formula unit, formation energy -703 kcal/mol

LuCoB4
Space group Pbam (No. 55), 24 atoms in the conventional cell
Cell: a = 5.826 Å, b = 11.279 Å, c = 3.316 Å
Lu ×4; neighbours 14 B at 2.53–2.67 Å, 4 Co at 2.94–3.03 Å, 5 Lu at 3.32–3.70 Å
Co ×4; neighbours 10 B at 2.16–2.27 Å, 3 Co at 2.57–3.32 Å, 4 Lu at 2.94–3.03 Å
B ×4; neighbours 3 B at 1.68–1.72 Å, 4 Co at 2.25–2.27 Å, 2 Lu at 2.53 Å
B ×4; neighbours 3 B at 1.71–1.78 Å, 2 Co at 2.22 Å, 4 Lu at 2.63 Å
B ×4; neighbours 3 B at 1.72–1.80 Å, 2 Co at 2.22 Å, 4 Lu at 2.59–2.67 Å
B ×4; neighbours 3 B at 1.78–1.80 Å, 2 Co at 2.16 Å, 4 Lu at 2.62–2.66 Å
Volume 54.5 Å³ per formula unit, formation energy -90 kcal/mol

Mg14CoB
Space group Amm2 (No. 38), 32 atoms in the conventional cell
Cell: a = 9.541 Å, b = 6.473 Å, c = 10.686 Å
Mg ×2; neighbours 12 Mg at 3.04–3.48 Å
Mg ×2; neighbours 12 Mg at 3.05–3.42 Å
Mg ×4; neighbours 1 B at 2.43 Å, 1 Co at 2.61 Å, 10 Mg at 2.87–3.41 Å
Mg ×4; neighbours 12 Mg at 3.02–3.52 Å
Mg ×8; neighbours 1 B at 2.59 Å, 1 Co at 2.63 Å, 11 Mg at 3.04–3.52 Å
Mg ×4; neighbours 1 Co at 2.86 Å, 11 Mg at 2.90–3.27 Å
Mg ×4; neighbours 11 Mg at 2.87–3.26 Å
Co ×2; neighbours 8 Mg at 2.61–2.86 Å
B ×2; neighbours 6 Mg at 2.43–2.59 Å
Volume 330.0 Å³ per formula unit, formation energy 69 kcal/mol

MgCo2B2O6
Space group P1 (No. 1), 11 atoms in the conventional cell
Cell: a = 4.875 Å, b = 4.903 Å, c = 6.251 Å, α = 71.48 °, β = 78.84 °, γ = 62.89 °
Mg ×1; neighbours 5 O at 1.96–2.17 Å
Co ×1; neighbours 4 O at 1.94–2.06 Å
Co ×1; neighbours 4 O at 1.93–2.06 Å
B ×1; neighbours 3 O at 1.36–1.40 Å
B ×1; neighbours 3 O at 1.36–1.39 Å
O ×1; neighbours 1 B at 1.40 Å, 2 Co at 2.06 Å, 1 Mg at 2.17 Å
O ×1; neighbours 1 B at 1.37 Å, 1 Co at 1.96 Å, 1 Mg at 1.97 Å
O ×1; neighbours 1 B at 1.36 Å, 1 Co at 1.94 Å, 1 Mg at 1.99 Å
O ×1; neighbours 1 B at 1.36 Å, 1 Co at 1.93 Å, 1 Mg at 2.10 Å
O ×1; neighbours 1 B at 1.37 Å, 1 Mg at 1.96 Å, 1 Co at 1.97 Å
O ×1; neighbours 1 B at 1.39 Å, 2 Co at 1.93 Å
Volume 125.9 Å³ per formula unit, formation energy -562 kcal/mol